## Relaxed crystal structures (calculated, from a machine-learned potential, ±5 kJ/mol per atom)

### AgBaSbS3O
Space group Pc (No. 7), 56 atoms in the conventional cell
Cell: a = 8.687 Å, b = 19.210 Å, c = 12.119 Å, β = 134.07 °
Ba ×2 at 0.0438 0.0244 0.7501
Ba ×2 at 0.9322 0.4634 0.2303
Ba ×2 at 0.8776 0.1971 0.9429
Ba ×2 at 0.5157 0.3147 0.4423
Ag ×2 at 0.3637 0.6076 0.4748
Ag ×2 at 0.0621 0.9005 0.9869
Ag ×2 at 0.9791 0.5928 0.0320
Ag ×2 at 0.5459 0.8862 0.5155
Sb ×2 at 0.1859 0.2512 0.7279
Sb ×2 at 0.8858 0.2543 0.2903
Sb ×2 at 0.5573 0.0002 0.7481
Sb ×2 at 0.4298 0.5049 0.2451
S ×2 at 0.0156 0.6502 0.2325
S ×2 at 0.9486 0.8543 0.7371
S ×2 at 0.4311 0.1125 0.7475
S ×2 at 0.5961 0.3988 0.2623
S ×2 at 0.1822 0.1737 0.8806
S ×2 at 0.1632 0.3319 0.4606
S ×2 at 0.8234 0.2094 0.4437
S ×2 at 0.6658 0.3052 0.0481
S ×2 at 0.9422 0.0257 0.9579
S ×2 at 0.4517 0.4799 0.4535
S ×2 at 0.5314 0.0198 0.5388
S ×2 at 0.0634 0.4675 0.0337
O ×2 at 0.1480 0.7135 0.6635
O ×2 at 0.6572 0.7778 0.1544
O ×2 at 0.6470 0.7190 0.2091
O ×2 at 0.2705 0.7700 0.7067
Volume 181.6 Å³ per formula unit, formation energy -593 kJ/mol

### ErHSe
Space group P-6m2 (No. 187), 3 atoms in the conventional cell
Cell: a = 3.763 Å, c = 3.864 Å
Er ×1 at 0.6667 0.3333 0.0000
H ×1 at 0.0000 0.0000 0.0000
Se ×1 at 0.3333 0.6667 0.5000
Volume 47.4 Å³ per formula unit, formation energy -477 kJ/mol
Same arrangement of atoms: TbHSe

### K3Tc2Cl8O3
Space group P3_1 (No. 144), 48 atoms in the conventional cell
Cell: a = 12.671 Å, c = 8.122 Å
K ×3 at 0.0520 0.6779 0.3814
K ×3 at 0.8468 0.8452 0.7597
K ×3 at 0.5160 0.1925 0.2636
Tc ×3 at 0.4181 0.1156 0.7362
Tc ×3 at 0.7809 0.7488 0.2730
Cl ×3 at 0.5396 0.3092 0.6107
Cl ×3 at 0.9649 0.8787 0.4168
Cl ×3 at 0.8182 0.0872 0.7455
Cl ×3 at 0.7684 0.1627 0.2838
Cl ×3 at 0.3911 0.9777 0.9478
Cl ×3 at 0.6510 0.7150 0.0464
Cl ×3 at 0.5359 0.0537 0.5903
Cl ×3 at 0.6996 0.8586 0.3984
O ×3 at 0.4792 0.7990 0.7791
O ×3 at 0.3897 0.7789 0.1910
O ×3 at 0.4123 0.6879 0.7430
Volume 376.4 Å³ per formula unit, formation energy -1767 kJ/mol

### HfTe2
Space group P-3m1 (No. 164), 3 atoms in the conventional cell
Cell: a = 3.934 Å, c = 6.646 Å
Hf ×1 at 0.0000 0.0000 0.0000
Te ×2 at 0.3333 0.6667 0.2645
Volume 89.1 Å³ per formula unit, formation energy -287 kJ/mol
Same arrangement of atoms: TiTe2

### RbAlH4
Space group Pnma (No. 62), 24 atoms in the conventional cell
Cell: a = 9.213 Å, b = 5.737 Å, c = 7.428 Å
Rb ×4 at 0.1781 0.7500 0.1616
Al ×4 at 0.0675 0.7500 0.6826
H ×8 at 0.0804 0.5223 0.8113
H ×4 at 0.2036 0.7500 0.5449
H ×4 at 0.4125 0.7500 0.9194
Volume 98.2 Å³ per formula unit, formation energy -161 kJ/mol

### Rb3Tc
Space group Fm-3m (No. 225), 16 atoms in the conventional cell
Cell: a = 9.418 Å
Rb ×8 at 0.7500 0.2500 0.7500
Rb ×4 at 0.0000 0.0000 0.5000
Tc ×4 at 0.0000 0.0000 0.0000
Volume 208.8 Å³ per formula unit, formation energy 492 kJ/mol
Same arrangement of atoms: Rb3V, Rb3Sm, Mg3Zn

* * *

## Relaxed crystal structure (±0.03 eV per atom)

### MgNiW2O8
Space group P-1 (No. 2), 12 atoms in the conventional cell
Cell: a = 4.886 Å, b = 5.459 Å, c = 5.999 Å, α = 78.03 °, β = 85.10 °, γ = 65.84 °
Mg ×1 at 0.5000 0.0000 0.5000; neighbours 6 O at 2.02–2.08 Å
Ni ×1 at 0.5000 0.0000 0.0000; neighbours 6 O at 2.05–2.10 Å
W ×2 at 0.1891 0.5786 0.2840; neighbours 5 O at 1.73–2.05 Å
O ×2 at 0.4181 0.7658 0.3020; neighbours 1 W at 1.82 Å, 1 Mg at 2.08 Å, 1 Ni at 2.10 Å
O ×2 at 0.0539 0.2413 0.9424; neighbours 1 W at 1.73 Å, 1 Ni at 2.05 Å
O ×2 at 0.0699 0.2788 0.4713; neighbours 2 W at 1.93–2.05 Å, 1 Mg at 2.02 Å
O ×2 at 0.4792 0.2703 0.2001; neighbours 1 W at 1.84 Å, 1 Ni at 2.05 Å, 1 Mg at 2.06 Å
Volume 142.8 Å³ per formula unit, formation energy -26.31 eV per formula unit